# Relaxed crystal structure (calculated, from a machine-learned potential, ±0.05 eV/atom)

ScZn2Cd
Space group P4/mmm (No. 123), 4 atoms in the conventional cell
Cell: a = 4.345 Å, c = 3.853 Å
Sc ×1 at 0.5000 0.5000 0.0000; neighbours 8 Zn at 2.90 Å, 4 Cd at 3.07 Å, 2 Sc at 3.85 Å
Zn ×2 at 0.0000 0.5000 0.5000; neighbours 4 Sc at 2.90 Å, 4 Cd at 2.90 Å
Cd ×1 at 0.0000 0.0000 0.0000; neighbours 8 Zn at 2.90 Å, 4 Sc at 3.07 Å
Volume 72.7 Å³ per formula unit, formation energy -0.208 eV/atom